## Lowest-energy products of mixtures of solids, 0 K (calculated)

WO3 + 2 Dy -> W + Dy2O3
Formation energies (kJ/mol): WO3 -851; Dy 0; W 0; Dy2O3 -1871.
ΔE = 1×(0) + 1×(-1871) − 1×(-851) − 2×(0) = -1020 ± 11 kJ/mol

GeF4 + Rh: no products of lower energy found

RbI + SiI4: no products of lower energy found

PmBr3 + BaBr2: no products of lower energy found

## Solid-state reactions, energies at 0 K

2 WO3 + Pr2O3 ⟶ Pr2W2O9   -228 ± 20 kJ/mol
CuF2 + 2 SrF2 ⟶ Sr2CuF6   -7 ± 6 kJ/mol
2 B2O3 + PbO ⟶ PbB4O7   -111 ± 19 kJ/mol
CeO2 + ZrO2 ⟶ CeZrO4   25 ± 10 kJ/mol
3 BaS + Ga2S3 ⟶ Ba3Ga2S6   -102 ± 20 kJ/mol
BaO + Gd2O3 ⟶ BaGd2O4   -22 ± 11 kJ/mol
2 TiCl4 + SCl4 ⟶ Ti2SCl12   -51 ± 30 kJ/mol
CoCl2 + 3 TlCl ⟶ Tl3CoCl5   -16 ± 6 kJ/mol
5 Ga2O3 + 3 Ho2O3 ⟶ 2 Ho3Ga5O12   -302 ± 60 kJ/mol
3 MoO3 + Cs2O ⟶ Cs2Mo3O10   -502 ± 20 kJ/mol